# LiFeO3 polymorphs (calculated, machine-learned potential, ±0.8 kcal/mol)

a) Pm, 64.4 Å³ per formula unit, energy above the lowest 19.6 kcal/mol; a = 4.667 Å, b = 3.149 Å, c = 4.755 Å, β = 112.9 °
   Li: 5 O at 1.98–2.08 Å
   Fe: 4 O at 1.64–1.80 Å
   O: 1 to 2 Fe at 1.64–1.80 Å, 1 to 2 Li at 1.98–2.08 Å
b) C2/c, 47.7 Å³ per formula unit, energy above the lowest 2.4 kcal/mol; a = 4.903 Å, b = 8.250 Å, c = 9.532 Å, β = 97.9 °
   Li: 6 O at 1.96–2.28 Å
   Fe: 6 O at 1.82–1.85 Å
   O: 2 Fe at 1.82–1.85 Å, 2 Li at 1.96–2.28 Å
c) C2/m, 46.2 Å³ per formula unit, energy above the lowest 2.9 kcal/mol; a = 10.427 Å, b = 2.780 Å, c = 6.965 Å, β = 113.6 °
   Li: 5 O at 1.98–2.09 Å
   Fe: 6 O at 1.87–1.91 Å
   O: 0 to 1 O at 1.43 Å, 1 to 3 Fe at 1.87–1.91 Å, 0 to 3 Li at 1.98–2.09 Å
d) C2/m, 48.2 Å³ per formula unit, energy above the lowest 0.0 kcal/mol; a = 14.626 Å, b = 8.348 Å, c = 9.511 Å, β = 95.4 °
   Li: 4 to 6 O at 1.91–2.37 Å
   Fe: 6 O at 1.81–1.89 Å
   O: 2 Fe at 1.81–1.89 Å, 1 to 3 Li at 1.91–2.37 Å
e) Pnna, 44.9 Å³ per formula unit, energy above the lowest 2.0 kcal/mol; a = 4.791 Å, b = 4.755 Å, c = 7.890 Å
   Li: 6 O at 1.90–2.20 Å
   Fe: 6 O at 1.81–1.88 Å
   O: 2 Fe at 1.81–1.88 Å, 2 Li at 1.90–2.20 Å
f) C2/m, 49.3 Å³ per formula unit, energy above the lowest 5.9 kcal/mol; a = 12.373 Å, b = 2.791 Å, c = 5.839 Å, β = 102.3 °
   Li: 6 O at 2.03–2.16 Å
   Fe: 6 O at 1.72–1.98 Å
   O: 1 to 3 Fe at 1.72–1.98 Å, 1 to 4 Li at 2.03–2.16 Å

---

# Li2FeO2 polymorphs (±7 meV/atom)

a) P2_1/c, 43.3 Å³ per formula unit, energy above the lowest 54 meV/atom
   Li: 4 O at 1.91–2.01 Å
   Fe: 6 O at 2.07–2.28 Å
   O: 4 Li at 1.91–2.01 Å, 3 Fe at 2.07–2.28 Å

b) Immm, 50.5 Å³ per formula unit, energy above the lowest 0 meV/atom
   Li: 4 O at 1.94–1.98 Å
   Fe: 4 O at 2.01 Å
   O: 4 Li at 1.94–1.98 Å, 2 Fe at 2.01 Å

c) C2/m, 43.7 Å³ per formula unit, energy above the lowest 55 meV/atom
   Li: 4 O at 1.91–2.01 Å
   Fe: 6 O at 2.03–2.29 Å
   O: 4 Li at 1.91–2.01 Å, 3 Fe at 2.03–2.29 Å